Crystal structures (computed, ±0.03 eV/atom)

### Li2MnSnO4
Space group I-4m2 (No. 119), 16 atoms in the conventional cell
Cell: a = 4.187 Å, c = 9.299 Å
Li ×2 at 0.5000 0.5000 0.5000
Li ×2 at 0.0000 0.5000 0.2500
Mn ×2 at 0.5000 0.0000 0.2500
Sn ×2 at 0.0000 0.0000 0.5000
O ×4 at 0.0000 0.0000 0.7157
O ×4 at 0.0000 0.5000 0.5049
Volume 81.5 Å³ per formula unit, formation energy -2.117 eV/atom

---

### Li2Mn3SnO8
Space group C2/m (No. 12), 28 atoms in the conventional cell
Cell: a = 10.404 Å, b = 5.741 Å, c = 5.904 Å, β = 122.31 °
Li ×4 at 0.6318 0.5000 0.3688
Mn ×4 at 0.7500 0.2500 0.0000
Mn ×2 at 0.5000 0.0000 0.0000
Sn ×2 at 0.5000 0.0000 0.5000
O ×4 at 0.7784 0.5000 0.8084
O ×4 at 0.7650 0.5000 0.2341
O ×8 at 0.9998 0.2716 0.2351
Volume 149.0 Å³ per formula unit, formation energy -2.069 eV/atom

---

### Li4Mn5SnO12
Space group P1 (No. 1), 22 atoms in the conventional cell
Cell: a = 5.054 Å, b = 5.154 Å, c = 10.006 Å, α = 90.51 °, β = 94.58 °, γ = 118.29 °
Li ×1 at 0.5439 0.1784 0.7372
Li ×1 at 0.8254 0.4196 0.2559
Li ×1 at 0.1515 0.5706 0.7464
Li ×1 at 0.4633 0.8411 0.2600
Mn ×1 at 0.8195 0.1696 0.5018
Mn ×1 at 0.3443 0.6568 0.0017
Mn ×1 at 0.6749 0.3279 0.9979
Mn ×1 at 0.1584 0.8500 0.4977
Mn ×1 at 0.4898 0.5011 0.5018
Sn ×1 at 0.0091 0.9925 0.9997
O ×1 at 0.7152 0.0458 0.1119
O ×1 at 0.9503 0.2970 0.8866
O ×1 at 0.5222 0.1627 0.3829
O ×1 at 0.1346 0.4984 0.4056
O ×1 at 0.8189 0.4743 0.6069
O ×1 at 0.1871 0.1923 0.5970
O ×1 at 0.5095 0.8875 0.6026
O ×1 at 0.0700 0.6912 0.1147
O ×1 at 0.3817 0.3533 0.0999
O ×1 at 0.2994 0.9369 0.8855
O ×1 at 0.6373 0.6309 0.8994
O ×1 at 0.7936 0.8222 0.4068
Volume 228.4 Å³ per formula unit, formation energy -2.045 eV/atom